# Crystal structures (computed, ±0.05 eV/atom)

### NdNiSb3
Space group Pbcm (No. 57), 60 atoms in the conventional cell
Cell: a = 12.467 Å, b = 6.160 Å, c = 18.254 Å
Nd ×4 at 0.6934 0.5554 0.2500; neighbours 9 Sb at 3.18–3.28 Å, 2 Ni at 3.23 Å, 4 Nd at 4.20–4.46 Å
Nd ×8 at 0.7002 0.0255 0.4166; neighbours 9 Sb at 3.20–3.41 Å, 2 Ni at 3.35–3.55 Å, 4 Nd at 4.11–4.56 Å
Ni ×4 at 0.1030 0.2500 0.5000; neighbours 6 Sb at 2.58–2.60 Å, 2 Nd at 3.35 Å
Ni ×8 at 0.0992 0.6711 0.6761; neighbours 6 Sb at 2.55–2.66 Å, 1 Ni at 2.70 Å, 2 Nd at 3.23–3.55 Å
Sb ×8 at 0.0267 0.9579 0.5865; neighbours 4 Ni at 2.57–2.62 Å, 5 Sb at 3.15–3.30 Å, 1 Nd at 3.41 Å
Sb ×8 at 0.5031 0.2084 0.6660; neighbours 4 Sb at 3.04–3.08 Å, 4 Nd at 3.24–3.32 Å
Sb ×4 at 0.0599 0.3121 0.7500; neighbours 4 Ni at 2.55–2.64 Å, 3 Sb at 3.02–3.30 Å, 1 Nd at 3.18 Å
Sb ×4 at 0.4962 0.2500 0.5000; neighbours 4 Sb at 3.04–3.08 Å, 4 Nd at 3.27–3.35 Å
Sb ×4 at 0.7779 0.0515 0.2500; neighbours 2 Ni at 2.66 Å, 1 Sb at 3.02 Å, 4 Nd at 3.20–3.28 Å
Sb ×8 at 0.2268 0.0250 0.0841; neighbours 2 Ni at 2.58–2.61 Å, 1 Sb at 3.16 Å, 4 Nd at 3.19–3.22 Å
Volume 116.8 Å³ per formula unit, formation energy -0.746 eV/atom

### Mg6CrFeO8
Space group P4/mmm (No. 123), 16 atoms in the conventional cell
Cell: a = 4.239 Å, c = 8.400 Å
Mg ×1 at 0.5000 0.5000 0.0000; neighbours 6 O at 2.10–2.12 Å
Mg ×1 at 0.5000 0.5000 0.5000; neighbours 6 O at 2.10–2.12 Å
Mg ×4 at 0.5000 0.0000 0.7498; neighbours 6 O at 2.10–2.12 Å
Cr ×1 at 0.0000 0.0000 0.5000; neighbours 6 O at 2.06–2.12 Å
Fe ×1 at 0.0000 0.0000 0.0000; neighbours 6 O at 2.12–2.14 Å
O ×2 at 0.0000 0.0000 0.7457; neighbours 1 Cr at 2.06 Å, 4 Mg at 2.12 Å, 1 Fe at 2.14 Å
O ×2 at 0.5000 0.5000 0.7503; neighbours 6 Mg at 2.10–2.12 Å
O ×2 at 0.5000 0.0000 0.0000; neighbours 4 Mg at 2.10–2.12 Å, 2 Fe at 2.12 Å
O ×2 at 0.5000 0.0000 0.5000; neighbours 4 Mg at 2.10–2.12 Å, 2 Cr at 2.12 Å
Volume 151.0 Å³ per formula unit, formation energy -2.703 eV/atom
Same arrangement of atoms: Mg6TiVO8, LiMg6FeO8, Mg6CoHfO8, NaMg6BiO8

### Cs2LiAlF6
Space group P-3m1 (No. 164), 10 atoms in the conventional cell
Cell: a = 6.136 Å, c = 4.934 Å
Cs ×2 at 0.3333 0.6667 0.2262; neighbours 12 F at 3.10–3.26 Å
Li ×1 at 0.0000 0.0000 0.0000; neighbours 6 F at 1.99 Å
Al ×1 at 0.0000 0.0000 0.5000; neighbours 6 F at 1.81 Å
F ×6 at 0.8647 0.1353 0.2787; neighbours 1 Al at 1.81 Å, 1 Li at 1.99 Å, 4 Cs at 3.10–3.26 Å
Volume 160.9 Å³ per formula unit, formation energy -3.496 eV/atom

### Yb2SnGe2
Space group P4/mbm (No. 127), 10 atoms in the conventional cell
Cell: a = 7.311 Å, c = 4.313 Å
Yb ×4 at 0.6765 0.1765 0.5000; neighbours 6 Ge at 3.01–3.09 Å, 4 Sn at 3.45 Å, 7 Yb at 3.65–4.31 Å
Sn ×2 at 0.5000 0.5000 0.0000; neighbours 4 Ge at 2.91 Å, 8 Yb at 3.45 Å
Ge ×4 at 0.1211 0.6211 0.0000; neighbours 1 Ge at 2.50 Å, 2 Sn at 2.91 Å, 6 Yb at 3.01–3.09 Å
Volume 115.3 Å³ per formula unit, formation energy -0.654 eV/atom
Same arrangement of atoms: MgLa2Si2, Pr2InGe2, Tm2CdGe2, MgDy2Ge2

### SrGaGe
Space group P6_3/mmc (No. 194), 12 atoms in the conventional cell
Cell: a = 4.259 Å, c = 18.676 Å
Sr ×2 at 0.0000 0.0000 0.0000; neighbours 6 Ge at 3.24 Å, 6 Ga at 3.67 Å, 8 Sr at 4.26–4.67 Å
Sr ×2 at 0.0000 0.0000 0.7500; neighbours 6 Ga at 3.14 Å, 6 Ge at 3.55 Å, 8 Sr at 4.26–4.67 Å
Ga ×4 at 0.6667 0.3333 0.8543; neighbours 3 Ge at 2.54 Å, 6 Sr at 3.14–3.67 Å
Ge ×4 at 0.6667 0.3333 0.3874; neighbours 3 Ga at 2.54 Å, 6 Sr at 3.24–3.55 Å
Volume 73.3 Å³ per formula unit, formation energy -0.596 eV/atom
Same arrangement of atoms: BaGaGe

### DyRu3
Space group Pm-3m (No. 221), 4 atoms in the conventional cell
Cell: a = 4.002 Å
Dy ×1 at 0.0000 0.0000 0.0000; neighbours 12 Ru at 2.83 Å, 6 Dy at 4.00 Å
Ru ×3 at 0.0000 0.5000 0.5000; neighbours 8 Ru at 2.83 Å, 4 Dy at 2.83 Å
Volume 64.1 Å³ per formula unit, formation energy 0.201 eV/atom
Same arrangement of atoms: VZn3, LaY3, LaPd3, CsYb3

### PbBr2
Space group Pnma (No. 62), 12 atoms in the conventional cell
Cell: a = 7.984 Å, b = 4.680 Å, c = 9.519 Å
Pb ×4 at 0.2334 0.2500 0.9143; neighbours 7 Br at 2.92–3.27 Å
Br ×4 at 0.0174 0.2500 0.1613; neighbours 3 Pb at 2.92–3.16 Å
Br ×4 at 0.8584 0.7500 0.4201; neighbours 4 Pb at 2.99–3.27 Å
Volume 88.9 Å³ per formula unit, formation energy -0.915 eV/atom

### Tb9Al5S21
Space group R3 (No. 146), 210 atoms in the conventional cell
Cell: a = 16.642 Å, c = 18.080 Å
Tb ×9 at 0.7968 0.9700 0.0877; neighbours 7 S at 2.74–2.93 Å
Tb ×9 at 0.1292 0.6415 0.4166; neighbours 8 S at 2.73–3.36 Å
Tb ×9 at 0.1388 0.6468 0.0946; neighbours 8 S at 2.76–3.72 Å
Tb ×9 at 0.5343 0.6916 0.2574; neighbours 7 S at 2.71–3.02 Å
Tb ×9 at 0.5368 0.6913 0.9152; neighbours 8 S at 2.73–3.36 Å
Tb ×9 at 0.8646 0.3591 0.2596; neighbours 7 S at 2.75–2.90 Å
Al ×9 at 0.9986 0.6696 0.2807; neighbours 4 S at 2.21–2.24 Å
Al ×9 at 0.0021 0.3391 0.1141; neighbours 4 S at 2.21–2.25 Å
Al ×3 at 0.3333 0.6667 0.8081; neighbours 6 S at 2.39–2.46 Å
Al ×3 at 0.3333 0.6667 0.4923; neighbours 6 S at 2.31–2.58 Å
Al ×3 at 0.3333 0.6667 0.9909; neighbours 6 S at 2.31–2.59 Å
Al ×3 at 0.3333 0.6667 0.3097; neighbours 6 S at 2.38–2.46 Å
S ×9 at 0.0005 0.6688 0.1585; neighbours 1 Al at 2.21 Å, 3 Tb at 2.74–2.76 Å
S ×9 at 0.0000 0.3337 0.3253; neighbours 1 Al at 2.21 Å, 3 Tb at 2.73–2.77 Å
S ×9 at 0.1260 0.7833 0.3339; neighbours 1 Al at 2.23 Å, 3 Tb at 2.78–3.02 Å
S ×9 at 0.1339 0.7819 0.9969; neighbours 1 Al at 2.23 Å, 3 Tb at 2.74–2.95 Å
S ×9 at 0.4630 0.4394 0.3316; neighbours 1 Al at 2.24 Å, 3 Tb at 2.73–2.90 Å
S ×9 at 0.8706 0.2280 0.1642; neighbours 1 Al at 2.23 Å, 3 Tb at 2.73–2.97 Å
S ×9 at 0.5332 0.5519 0.1679; neighbours 1 Al at 2.23 Å, 3 Tb at 2.82–2.96 Å
S ×9 at 0.2060 0.8826 0.1635; neighbours 1 Al at 2.25 Å, 4 Tb at 2.71–3.72 Å
S ×9 at 0.2037 0.6521 0.2420; neighbours 1 Al at 2.38 Å, 4 Tb at 2.77–3.36 Å
S ×9 at 0.2130 0.6539 0.8939; neighbours 2 Al at 2.46–2.59 Å, 3 Tb at 2.79–2.84 Å
S ×9 at 0.5406 0.3209 0.2222; neighbours 1 Al at 2.31 Å, 3 Tb at 2.75–2.86 Å
S ×9 at 0.4536 0.6798 0.3958; neighbours 2 Al at 2.46–2.58 Å, 3 Tb at 2.79–2.84 Å
S ×9 at 0.4580 0.6763 0.0545; neighbours 1 Al at 2.31 Å, 3 Tb at 2.76–2.85 Å
S ×9 at 0.1308 0.0168 0.0739; neighbours 1 Al at 2.39 Å, 4 Tb at 2.75–3.36 Å
Volume 722.8 Å³ per formula unit, formation energy -2.025 eV/atom
Same arrangement of atoms: Dy9Al5Se21, Y9Ga5S21, Ho9Al5Se21, Tb9Al5Se21

* * *

# Crystal structures (±0.05 eV per atom)

ScZrPd2
Space group Pm (No. 6), 4 atoms in the conventional cell
Cell: a = 4.734 Å, b = 3.172 Å, c = 4.767 Å, β = 90.71 °
Zr ×1 at 0.3822 0.5000 0.6376
Sc ×1 at 0.8698 0.5000 0.1162
Pd ×1 at 0.8875 0.0000 0.5996
Pd ×1 at 0.3605 0.0000 0.1466
Volume 71.6 Å³ per formula unit, formation energy -3.03 eV per formula unit

Li5Co3Fe2O10
Space group P-1 (No. 2), 20 atoms in the conventional cell
Cell: a = 4.899 Å, b = 4.957 Å, c = 7.631 Å, α = 107.68 °, β = 101.89 °, γ = 100.78 °
Li ×2 at 0.2189 0.9267 0.4148
Li ×2 at 0.4093 0.2915 0.7854
Li ×1 at 0.5000 0.5000 0.5000
Fe ×2 at 0.1048 0.6904 0.6864
Co ×1 at 0.0000 0.5000 0.0000
Co ×2 at 0.7022 0.8991 0.9026
O ×2 at 0.0414 0.1123 0.8729
O ×2 at 0.3384 0.7235 0.9547
O ×2 at 0.1373 0.3053 0.5485
O ×2 at 0.2289 0.4645 0.2225
O ×2 at 0.4640 0.9027 0.6720
Volume 166.4 Å³ per formula unit, formation energy -35.54 eV per formula unit

TbB4
Space group P4/mbm (No. 127), 20 atoms in the conventional cell
Cell: a = 7.091 Å, c = 4.010 Å
Tb ×4 at 0.8172 0.3172 0.0000
B ×8 at 0.8238 0.0383 0.5000
B ×4 at 0.0000 0.0000 0.7973
B ×4 at 0.5869 0.0869 0.5000
Volume 50.4 Å³ per formula unit, formation energy -3.20 eV per formula unit
Same arrangement of atoms: TmB4, ThB4, ErB4, GdB4